# Mixtures of solids and their lowest-energy products at 0 K (calculated)

3 Hg2Br2 + 2 Gd = 6 Hg + 2 GdBr3
Formation energies (kcal/mol): Hg2Br2 -45.5; Gd 0.0; Hg 0.0; GdBr3 -193.8.
ΔE = 6×(0.0) + 2×(-193.8) − 3×(-45.5) − 2×(0.0) ≈ -251 ± 6 kcal/mol

BaO + Na2O: no products of lower energy found

TbN + EuN: no products of lower energy found

Sc2O3 + Tb: no products of lower energy found


2 PCl3 + 3 Cd -> 2 P + 3 CdCl2   -544 ± 20 kJ/mol
3 WO2 + 6 La2O3 -> W + 2 La6WO12   -322 ± 70 kJ/mol
5 Tc2O7 + 14 Nb -> 10 Tc + 7 Nb2O5   -8135 ± 80 kJ/mol
Yb2S3 + Zn -> 2 YbS + ZnS   -136 ± 20 kJ/mol
KI + Ag: no products of lower energy found
ZnTe + Cs2Te: no products of lower energy found
4 Tl2Te3 + 6 Pu -> 2 Tl + 3 Pu2Te3 + 3 Tl2Te   -1989 ± 100 kJ/mol
2 Tl2S + HfS2 -> Tl4HfS4   -58 ± 20 kJ/mol
GeF2 + 2 MnF4 -> GeF4 + 2 MnF3   -485 ± 9 kJ/mol
YF3 + Re: no products of lower energy found


3 MnO2 + 4 Lu = 3 Mn + 2 Lu2O3
Formation energies (eV): MnO2 -5.496; Lu 0.000; Mn 0.000; Lu2O3 -19.872.
ΔE = 3×(0.000) + 2×(-19.872) − 3×(-5.496) − 4×(0.000) ≈ -23.26 ± 0.3 eV

3 CdF2 + 2 Al = 3 Cd + 2 AlF3
Formation energies (eV): CdF2 -7.31; Al 0.00; Cd 0.00; AlF3 -15.70.
ΔE = 3×(0.00) + 2×(-15.70) − 3×(-7.31) − 2×(0.00) = -9.47 ± 0.2 eV

SnBr2 + CdBr2: no products of lower energy found